# Relaxed crystal structure (calculated, machine-learned potential, ±0.03 eV/atom)

NiLa3Br3
Space group I4_122 (No. 98), 56 atoms in the conventional cell
Cell: a = 12.212 Å, c = 11.554 Å
La ×8 at 0.6140 0.8860 0.2500
La ×16 at 0.1294 0.6324 0.5221
Ni ×8 at 0.1270 0.6270 0.7500
Br ×8 at 0.3848 0.6152 0.5000
Br ×16 at 0.8736 0.6274 0.0154
Volume 215.4 Å³ per formula unit, formation energy -1.422 eV/atom
Same arrangement of atoms: Ce3IrI3, CoPr3Br3